# Crystal structures (computed, from a machine-learned potential, ±5 kJ/mol per atom)

CH5NO3
Space group Pccn (No. 56), 80 atoms in the conventional cell
Cell: a = 7.085 Å, b = 10.615 Å, c = 8.736 Å
H ×8 at 0.6276 0.4707 0.1359
H ×8 at 0.6637 0.0557 0.0535
H ×8 at 0.0240 0.7677 0.1291
H ×8 at 0.6989 0.9322 0.4970
H ×8 at 0.3087 0.0699 0.8324
C ×8 at 0.4896 0.2555 0.6529
N ×8 at 0.7428 0.9864 0.5879
O ×8 at 0.9615 0.3210 0.2775
O ×8 at 0.4861 0.8116 0.9724
O ×8 at 0.9263 0.8549 0.8318
Volume 82.1 Å³ per formula unit, formation energy -934 kJ/mol

Zr3Al3C5
Space group P6_3/mmc (No. 194), 22 atoms in the conventional cell
Cell: a = 3.335 Å, c = 27.547 Å
Zr ×4 at 0.6667 0.3333 0.4047
Zr ×2 at 0.0000 0.0000 0.5000
Al ×2 at 0.0000 0.0000 0.7500
Al ×4 at 0.3333 0.6667 0.3230
C ×4 at 0.3333 0.6667 0.4501
C ×4 at 0.0000 0.0000 0.8481
C ×2 at 0.3333 0.6667 0.2500
Volume 132.7 Å³ per formula unit, formation energy -770 kJ/mol
Same arrangement of atoms: Hf3Al3C5

CoH15SiN6O2F6
Space group P-1 (No. 2), 62 atoms in the conventional cell
Cell: a = 6.385 Å, b = 7.946 Å, c = 10.042 Å, α = 89.70 °, β = 79.23 °, γ = 89.37 °
Co ×2 at 0.2540 0.7527 0.7164
Si ×2 at 0.1720 0.7497 0.1930
H ×2 at 0.3765 0.6186 0.9180
H ×2 at 0.6268 0.1112 0.0842
H ×2 at 0.2242 0.6031 0.5029
H ×2 at 0.7655 0.1013 0.5006
H ×2 at 0.1814 0.4614 0.6256
H ×2 at 0.8206 0.9576 0.3799
H ×2 at 0.9939 0.5956 0.6086
H ×2 at 0.0011 0.0929 0.4006
H ×2 at 0.4778 0.5110 0.7817
H ×2 at 0.5194 0.0085 0.2215
H ×2 at 0.2263 0.4889 0.8550
H ×2 at 0.7725 0.9797 0.1527
H ×2 at 0.9938 0.7964 0.9343
H ×2 at 0.9113 0.6394 0.8528
H ×2 at 0.8678 0.8356 0.8099
N ×2 at 0.3448 0.5744 0.8289
N ×2 at 0.6544 0.0681 0.1751
N ×2 at 0.9753 0.7566 0.8409
N ×2 at 0.1546 0.5839 0.6018
N ×2 at 0.8419 0.0804 0.4034
N ×2 at 0.5274 0.7495 0.6004
O ×2 at 0.6915 0.7471 0.6495
O ×2 at 0.5389 0.7505 0.4765
F ×2 at 0.9328 0.7500 0.2972
F ×2 at 0.2641 0.6068 0.2926
F ×2 at 0.7491 0.0915 0.7171
F ×2 at 0.0892 0.5929 0.1026
F ×2 at 0.9241 0.1079 0.9068
F ×2 at 0.4087 0.7509 0.0847
Volume 250.2 Å³ per formula unit, formation energy -3374 kJ/mol

Hg4GeS6
Space group Cc (No. 9), 44 atoms in the conventional cell
Cell: a = 12.291 Å, b = 7.143 Å, c = 12.273 Å, β = 109.40 °
Hg ×4 at 0.1752 0.5970 0.4905
Hg ×4 at 0.0086 0.0631 0.4982
Hg ×4 at 0.6957 0.6168 0.3053
Hg ×4 at 0.8781 0.2999 0.1548
Ge ×4 at 0.9464 0.7645 0.2429
S ×4 at 0.3684 0.5100 0.2939
S ×4 at 0.1345 0.7574 0.2928
S ×4 at 0.1894 0.7519 0.9939
S ×4 at 0.9013 0.5147 0.3264
S ×4 at 0.8712 0.7205 0.0551
S ×4 at 0.0661 0.2345 0.1130
Volume 254.1 Å³ per formula unit, formation energy -315 kJ/mol

CaCu4As2
Space group R-3m (No. 166), 21 atoms in the conventional cell
Cell: a = 4.139 Å, c = 22.454 Å
Ca ×3 at 0.6667 0.3333 0.3333
Cu ×6 at 0.0000 0.0000 0.1432
Cu ×6 at 0.3333 0.6667 0.2306
As ×6 at 0.0000 0.0000 0.2526
Volume 111.0 Å³ per formula unit, formation energy -302 kJ/mol
Same arrangement of atoms: EuAg4Sb2, SrAg4Sb2, EuCu4As2, SrCu4As2

CuSe
Space group Cmcm (No. 63), 24 atoms in the conventional cell
Cell: a = 3.894 Å, b = 7.061 Å, c = 16.976 Å
Cu ×8 at 0.0000 0.1569 0.1110
Cu ×4 at 0.0000 0.0709 0.7500
Se ×4 at 0.5000 0.2470 0.7500
Se ×8 at 0.5000 0.0133 0.5694
Volume 38.9 Å³ per formula unit, formation energy -42 kJ/mol

* * *

### LiHC2O4
Space group P1 (No. 1), 8 atoms in the conventional cell
Cell: a = 3.243 Å, b = 4.966 Å, c = 7.424 Å, α = 71.63 °, β = 86.54 °, γ = 73.04 °
Li ×1 at 0.5306 0.2512 0.5662; neighbours 2 H at 1.79 Å, 2 O at 2.10 Å
H ×1 at 0.1005 0.0957 0.5626; neighbours 2 Li at 1.79 Å
C ×1 at 0.4812 0.6134 0.8529; neighbours 2 O at 1.16 Å
C ×1 at 0.1261 0.8895 0.2707; neighbours 2 O at 1.16 Å
O ×1 at 0.4057 0.4572 0.7798; neighbours 1 C at 1.16 Å, 1 Li at 2.10 Å
O ×1 at 0.8861 0.1074 0.1807; neighbours 1 C at 1.16 Å
O ×1 at 0.5617 0.7594 0.9322; neighbours 1 C at 1.16 Å
O ×1 at 0.3692 0.6663 0.3539; neighbours 1 C at 1.16 Å, 1 Li at 2.10 Å
Volume 108.5 Å³ per formula unit, formation energy -881 kJ/mol

---

### LuH9C5N2O8
Space group C2 (No. 5), 50 atoms in the conventional cell
Cell: a = 11.119 Å, b = 6.966 Å, c = 6.438 Å, β = 108.89 °
Lu ×2 at 0.0000 0.1837 0.0000; neighbours 8 O at 2.25–2.37 Å
H ×4 at 0.7773 0.7588 0.4042; neighbours 1 N at 1.02 Å
H ×4 at 0.8741 0.5613 0.5291; neighbours 1 N at 1.01 Å
H ×4 at 0.9896 0.7249 0.8205; neighbours 1 C at 1.09 Å
H ×4 at 0.1890 0.5455 0.8815; neighbours 1 C at 1.10 Å
H ×2 at 0.0000 0.0967 0.5000; neighbours 1 C at 1.09 Å
C ×4 at 0.9113 0.8021 0.7029; neighbours 1 H at 1.09 Å, 1 O at 1.25 Å, 1 N at 1.31 Å
C ×4 at 0.2391 0.4790 0.0406; neighbours 1 H at 1.10 Å, 2 O at 1.24–1.26 Å
C ×2 at 0.0000 0.2528 0.5000; neighbours 1 H at 1.09 Å, 2 O at 1.26 Å
N ×4 at 0.8475 0.7000 0.5317; neighbours 2 H at 1.01 Å, 1 C at 1.31 Å
O ×4 at 0.3875 0.4724 0.7345; neighbours 1 C at 1.25 Å, 1 Lu at 2.30 Å
O ×4 at 0.0029 0.3379 0.3288; neighbours 1 C at 1.26 Å, 1 Lu at 2.36 Å
O ×4 at 0.1745 0.3694 0.1202; neighbours 1 C at 1.26 Å, 1 Lu at 2.25 Å
O ×4 at 0.3537 0.5157 0.1314; neighbours 1 C at 1.24 Å, 1 Lu at 2.37 Å
Volume 235.9 Å³ per formula unit, formation energy -2628 kJ/mol

---

### LuH9C5N2O8
Space group C222_1 (No. 20), 100 atoms in the conventional cell
Cell: a = 6.559 Å, b = 18.168 Å, c = 8.320 Å
Lu ×4 at 0.5000 0.6433 0.2500; neighbours 8 O at 2.24–2.36 Å
H ×8 at 0.2768 0.7896 0.4376; neighbours 1 C at 1.10 Å
H ×4 at 0.0000 0.6884 0.2500; neighbours 1 C at 1.10 Å
H ×4 at 0.2554 0.5000 0.0000; neighbours 1 C at 1.10 Å
H ×8 at 0.8392 0.5047 0.8266; neighbours 1 N at 1.02 Å
H ×8 at 0.7600 0.5914 0.8991; neighbours 1 N at 1.02 Å
H ×4 at 0.0000 0.6534 0.7500; neighbours 1 C at 1.09 Å
C ×8 at 0.2612 0.7440 0.5236; neighbours 1 H at 1.10 Å, 2 O at 1.25 Å
C ×4 at 0.0000 0.6281 0.2500; neighbours 1 H at 1.10 Å, 2 O at 1.26 Å
C ×4 at 0.4228 0.5000 0.0000; neighbours 1 H at 1.10 Å, 2 O at 1.25 Å
C ×4 at 0.0000 0.5936 0.7500; neighbours 1 H at 1.09 Å, 2 N at 1.31 Å
N ×8 at 0.8578 0.5603 0.8329; neighbours 2 H at 1.02 Å, 1 C at 1.31 Å
O ×8 at 0.1669 0.5958 0.2273; neighbours 1 C at 1.26 Å, 1 Lu at 2.36 Å
O ×8 at 0.5144 0.5508 0.0715; neighbours 1 C at 1.25 Å, 1 Lu at 2.24 Å
O ×8 at 0.3267 0.6821 0.4818; neighbours 1 C at 1.25 Å, 1 Lu at 2.35 Å
O ×8 at 0.6782 0.7431 0.3434; neighbours 1 C at 1.26 Å, 1 Lu at 2.29 Å
Volume 247.9 Å³ per formula unit, formation energy -2643 kJ/mol

---

### NaLuH2CP2O7
Space group P-1 (No. 2), 28 atoms in the conventional cell
Cell: a = 6.595 Å, b = 6.805 Å, c = 8.391 Å, α = 104.90 °, β = 98.95 °, γ = 105.93 °
Na ×2 at 0.5169 0.7250 0.5974; neighbours 5 O at 2.25–2.45 Å
Lu ×2 at 0.8103 0.6373 0.2675; neighbours 6 O at 2.18–2.26 Å
P ×2 at 0.9489 0.1874 0.2959; neighbours 3 O at 1.52 Å, 1 C at 1.80 Å
P ×2 at 0.2526 0.5211 0.1739; neighbours 3 O at 1.51–1.54 Å, 1 C at 1.81 Å
H ×2 at 0.1707 0.1424 0.0935; neighbours 1 C at 1.09 Å
H ×2 at 0.9459 0.2149 0.0203; neighbours 1 C at 1.09 Å
C ×2 at 0.0764 0.2479 0.1312; neighbours 2 H at 1.09 Å, 2 P at 1.80 Å
O ×2 at 0.1493 0.6793 0.2623; neighbours 1 P at 1.52 Å, 1 Lu at 2.18 Å
O ×2 at 0.1332 0.2449 0.4527; neighbours 1 P at 1.53 Å, 1 Lu at 2.21 Å, 1 Na at 2.37 Å
O ×2 at 0.8193 0.9481 0.2380; neighbours 1 P at 1.52 Å, 1 Lu at 2.18 Å
O ×2 at 0.8014 0.3249 0.3190; neighbours 1 P at 1.52 Å, 1 Lu at 2.26 Å, 1 Na at 2.28 Å
O ×1 at 0.5000 0.0000 0.0000
O ×1 at 0.5000 0.0000 0.5000; neighbours 2 Na at 2.25 Å
O ×2 at 0.2843 0.5420 0.0034; neighbours 1 P at 1.51 Å, 1 Lu at 2.18 Å
O ×2 at 0.4675 0.5481 0.2935; neighbours 1 P at 1.54 Å, 1 Lu at 2.24 Å, 2 Na at 2.29–2.45 Å
Volume 169.7 Å³ per formula unit, formation energy -2632 kJ/mol

* * *

# JH2C2NSO9, J = Gd, Tb, Dy and Er, space group P2_1/c (No. 14) (±0.05 eV per atom)

compound,a (Å),b (Å),c (Å),β (°),J–O distance (Å),energy of formation (eV per formula unit)
GdH2C2NSO9,6.486,8.623,15.267,115.1,2.26,-20.80
TbH2C2NSO9,6.459,8.591,15.225,115.0,2.25,-20.85
DyH2C2NSO9,6.441,8.557,15.195,115.0,2.23,-20.92
ErH2C2NSO9,6.397,8.504,15.167,114.9,2.21,-20.98

* * *

# EH9C5N2O8, E = Sm, Dy, Ho, Tm and Lu, space group C222_1 (No. 20) (±1.2 kcal/mol per atom)

- SmH9C5N2O8: a 6.700 Å, b 18.745 Å, c 8.505 Å, E–O distance 2.34 Å, energy of formation -626 kcal/mol
- DyH9C5N2O8: a 6.626 Å, b 18.469 Å, c 8.409 Å, E–O distance 2.29 Å, energy of formation -632 kcal/mol
- HoH9C5N2O8: a 6.608 Å, b 18.393 Å, c 8.390 Å, E–O distance 2.28 Å, energy of formation -633 kcal/mol
- TmH9C5N2O8: a 6.579 Å, b 18.276 Å, c 8.350 Å, E–O distance 2.26 Å, energy of formation -634 kcal/mol
- LuH9C5N2O8: a 6.559 Å, b 18.168 Å, c 8.320 Å, E–O distance 2.24 Å, energy of formation -632 kcal/mol

* * *

# Crystal structure (±5 kJ/mol per atom)

C9H21F6O6P3S2
Space group P2_1/c (No. 14), 188 atoms in the conventional cell
Cell: a = 13.149 Å, b = 11.276 Å, c = 15.619 Å, β = 123.76 °
P ×4 at 0.2519 0.0304 0.6144
P ×4 at 0.1764 0.1357 0.6869
P ×4 at 0.3628 0.1491 0.5839
H ×4 at 0.3316 0.8897 0.7518
H ×4 at 0.4399 0.0079 0.7904
H ×4 at 0.4208 0.8978 0.6997
H ×4 at 0.2158 0.9822 0.8065
H ×4 at 0.1896 0.1229 0.8424
H ×4 at 0.3351 0.0910 0.8631
H ×4 at 0.9764 0.1409 0.5329
H ×4 at 0.9753 0.1500 0.6466
H ×4 at 0.0016 0.0108 0.6070
H ×4 at 0.1552 0.3311 0.6203
H ×4 at 0.2900 0.3169 0.7485
H ×4 at 0.1415 0.3235 0.7273
H ×4 at 0.3150 0.0263 0.4424
H ×4 at 0.3595 0.1726 0.4325
H ×4 at 0.2096 0.1469 0.4040
H ×4 at 0.3956 0.3270 0.6783
H ×4 at 0.2636 0.3368 0.5486
H ×4 at 0.4137 0.3442 0.5738
H ×4 at 0.5275 0.0122 0.6460
H ×4 at 0.5580 0.1217 0.7413
H ×4 at 0.5676 0.1594 0.6347
C ×4 at 0.3753 0.9504 0.7274
C ×4 at 0.2368 0.0765 0.8129
C ×4 at 0.0157 0.1061 0.6100
C ×4 at 0.1941 0.2937 0.6964
C ×4 at 0.3051 0.1204 0.4517
C ×4 at 0.3573 0.3059 0.5981
C ×4 at 0.5205 0.1053 0.6604
C ×4 at 0.2881 0.6756 0.5190
C ×4 at 0.9300 0.3972 0.3401
S ×4 at 0.4341 0.7380 0.5520
S ×4 at 0.9806 0.2424 0.3554
O ×4 at 0.4064 0.8619 0.5262
O ×4 at 0.4637 0.6725 0.4893
O ×4 at 0.5147 0.7155 0.6617
O ×4 at 0.0199 0.2329 0.2860
O ×4 at 0.8741 0.1740 0.3282
O ×4 at 0.0797 0.2357 0.4634
F ×4 at 0.3010 0.5610 0.5451
F ×4 at 0.2487 0.7324 0.5700
F ×4 at 0.2038 0.6846 0.4190
F ×4 at 0.8989 0.4248 0.4054
F ×4 at 0.0193 0.4704 0.3576
F ×4 at 0.8336 0.4167 0.2446
Volume 481.3 Å³ per formula unit, formation energy -3172 kJ/mol

* * *

# GH7C3NO6, G = Mn, Fe, Co, Ni and Zn, space group P6_3 (No. 173)

compound,a (Å),c (Å),volume per formula unit (Å³),G–O distance (Å),energy of formation (kJ/mol)
MnH7C3NO6,12.601,8.552,196.0,2.17,-1756
FeH7C3NO6,12.511,8.378,189.3,2.11,-1618
CoH7C3NO6,12.504,8.251,186.2,2.09,-1589
NiH7C3NO6,12.448,8.111,181.4,2.05,-1589
ZnH7C3NO6,12.510,8.230,185.9,2.09,-1679

* * *

# Polymorphs of MgH2C2O4 (±7 meV/atom)

1) P2_1/c, 133.9 Å³ per formula unit, energy above the lowest 3 meV/atom; a = 11.289 Å, b = 9.811 Å, c = 18.170 Å, β = 127.0 °
   Mg: 6 O at 2.02–2.11 Å
   H: 1 C at 1.09 Å
   C: 1 H at 1.09 Å, 2 O at 1.23–1.28 Å
   O: 1 C at 1.23–1.28 Å, 1 to 2 Mg at 2.02–2.11 Å
2) Pca2_1, 105.5 Å³ per formula unit, energy above the lowest 0 meV/atom; a = 13.695 Å, b = 7.514 Å, c = 24.603 Å
   Mg: 6 O at 2.00–2.13 Å
   H: 1 C at 1.09 Å
   C: 1 H at 1.09 Å, 2 O at 1.23–1.28 Å
   O: 1 C at 1.23–1.28 Å, 1 to 2 Mg at 2.00–2.13 Å

* * *

# Polymorphs of CH4N4O2

a) Fdd2, 93.0 Å³ per formula unit, energy above the lowest 0 meV/atom; a = 17.509 Å, b = 24.767 Å, c = 3.431 Å
   H: 1 N at 1.01 Å
   C: 3 N at 1.32–1.37 Å
   N: 0 to 2 H at 1.01 Å, 0 to 1 C at 1.32–1.37 Å, 0 to 1 N at 1.33 Å, 0 to 2 O at 1.24 Å
   O: 1 N at 1.24 Å

b) Fdd2, 100.5 Å³ per formula unit, energy above the lowest 244 meV/atom; a = 16.801 Å, b = 26.828 Å, c = 3.567 Å
   H: 1 N at 1.01–1.04 Å
   C: 3 N at 1.31–1.40 Å
   N: 0 to 1 N at 1.27 Å, 0 to 1 C at 1.31–1.40 Å, 0 to 1 O at 1.31 Å, 0 to 2 H at 1.01–1.04 Å
   O: 0 to 1 N at 1.31 Å, 1 O at 1.41 Å

c) P-1, 99.9 Å³ per formula unit, energy above the lowest 17 meV/atom; a = 4.196 Å, b = 9.233 Å, c = 10.514 Å, α = 85.7 °, β = 82.8 °, γ = 82.1 °
   H: 1 N at 1.01 Å
   C: 3 N at 1.33 Å
   N: 0 to 2 O at 1.23–1.25 Å, 0 to 2 N at 1.35–1.37 Å, 0 to 2 H at 1.01 Å, 0 to 2 C at 1.33 Å
   O: 1 N at 1.23–1.25 Å